Crystal structures (calculated, machine-learned potential, ±0.05 eV/atom)

### ErPdAl
Space group P-62m (No. 189), 9 atoms in the conventional cell
Cell: a = 7.175 Å, c = 3.860 Å
Er ×3 at 0.4148 0.0000 0.5000
Al ×3 at 0.7568 0.0000 0.0000
Pd ×2 at 0.3333 0.6667 0.0000
Pd ×1 at 0.0000 0.0000 0.5000
Volume 57.4 Å³ per formula unit, formation energy −0.922 eV/atom

### MgBi2I8O8
Space group P2_1/c (No. 14), 38 atoms in the conventional cell
Cell: a = 7.142 Å, b = 12.874 Å, c = 12.704 Å, β = 118.51 °
Mg ×2 at 0.5000 0.0000 0.5000
Bi ×4 at 0.6486 0.4588 0.3845
I ×4 at 0.3809 0.2835 0.2760
I ×4 at 0.7170 0.3768 0.6219
I ×4 at 0.9723 0.6510 0.5822
I ×4 at 0.2313 0.5829 0.0976
O ×4 at 0.4927 0.0273 0.3285
O ×4 at 0.7825 0.9117 0.5570
O ×4 at 0.2449 0.8988 0.4602
O ×4 at 0.1588 0.4085 0.0280
Volume 513.2 Å³ per formula unit, formation energy −0.360 eV/atom

### MgSn2O5
Space group Cmcm (No. 63), 32 atoms in the conventional cell
Cell: a = 3.909 Å, b = 10.255 Å, c = 10.163 Å
Mg ×4 at 0.5000 0.3124 0.2500
Sn ×8 at 0.0000 0.1354 0.0667
O ×4 at 0.5000 0.2753 0.7500
O ×8 at 0.0000 0.3061 0.5635
O ×8 at 0.5000 0.4485 0.1148
Volume 101.8 Å³ per formula unit, formation energy −2.219 eV/atom

### BaMg6CO8
Space group P1 (No. 1), 16 atoms in the conventional cell
Cell: a = 4.133 Å, b = 4.133 Å, c = 11.034 Å, α = 90.25 °, β = 90.61 °, γ = 90.61 °
Ba ×1 at 0.9850 0.9914 0.9650
Mg ×1 at 0.4892 0.4934 0.1102
Mg ×1 at 0.4907 0.4890 0.4724
Mg ×1 at 0.4965 0.9967 0.2826
Mg ×1 at 0.4863 0.9898 0.6566
Mg ×1 at 0.9952 0.4981 0.2826
Mg ×1 at 0.9943 0.4824 0.6567
C ×1 at 0.9713 0.9699 0.4568
O ×1 at 0.0008 0.0017 0.3184
O ×1 at 0.9937 0.9879 0.7219
O ×1 at 0.4943 0.4957 0.2887
O ×1 at 0.4938 0.4891 0.6559
O ×1 at 0.4882 0.9932 0.0947
O ×1 at 0.6248 0.0054 0.4714
O ×1 at 0.9886 0.4930 0.0947
O ×1 at 0.0071 0.6232 0.4714
Volume 188.5 Å³ per formula unit, formation energy −2.493 eV/atom

Crystal structures (±1.2 kcal/mol per atom)

AlV2O4
Space group C2 (No. 5), 28 atoms in the conventional cell
Cell: a = 7.123 Å, b = 9.910 Å, c = 5.153 Å, β = 131.31 °
Al ×2 at 0.0000 0.9257 0.5000; neighbours 6 O at 1.86–2.03 Å
Al ×2 at 0.5000 0.5666 0.0000; neighbours 6 O at 1.84–2.02 Å
V ×4 at 0.0101 0.5101 0.2230; neighbours 4 O at 1.90–2.05 Å, 3 V at 2.21–2.79 Å
V ×4 at 0.2101 0.7407 0.1887; neighbours 4 O at 1.84–2.02 Å, 3 V at 2.25–2.79 Å
O ×4 at 0.8253 0.9148 0.0291; neighbours 2 Al at 1.86–2.02 Å, 2 V at 1.98–2.05 Å
O ×4 at 0.6630 0.5872 0.4745; neighbours 2 Al at 1.90–2.03 Å, 2 V at 1.91–2.02 Å
O ×4 at 0.7754 0.6502 0.1099; neighbours 1 Al at 1.84 Å, 2 V at 1.84–1.94 Å
O ×4 at 0.2941 0.8505 0.5730; neighbours 2 V at 1.90–1.97 Å, 1 Al at 2.01 Å
Volume 68.3 Å³ per formula unit, formation energy -389 kcal/mol

NbVAlC
Space group P-3m1 (No. 164), 8 atoms in the conventional cell
Cell: a = 3.020 Å, c = 13.423 Å
Nb ×2 at 0.3333 0.6667 0.4054; neighbours 3 C at 2.16 Å, 3 Al at 2.85 Å, 9 Nb at 3.02–3.08 Å
Al ×2 at 0.3333 0.6667 0.7625; neighbours 3 V at 2.74 Å, 3 Nb at 2.85 Å, 6 Al at 3.02 Å
V ×2 at 0.6667 0.3333 0.9199; neighbours 3 C at 2.05 Å, 3 Al at 2.74 Å, 9 V at 2.77–3.02 Å
C ×1 at 0.0000 0.0000 0.5000; neighbours 6 Nb at 2.16 Å
C ×1 at 0.0000 0.0000 0.0000; neighbours 6 V at 2.05 Å
Volume 53.0 Å³ per formula unit, formation energy -50 kcal/mol